# LiRhL2 (Fm-3m), L = Al, Ga and Tl (calculated, ±1.2 kcal/mol per atom)

compound  a (Å)  volume per formula unit (Å³)  formation energy (kcal/mol)
LiRhAl2   5.980  53.5                          -64
LiRhGa2   5.987  53.7                          -54
LiRhTl2   6.549  70.2                          -18

* * *

# LiRh3 polymorphs (±3 kJ/mol)

a) Imm2, 52.6 Å³ per formula unit, relative energy 0.0 kJ/mol; a = 2.651 Å, b = 8.549 Å, c = 4.637 Å
   Li (0.500, 0.500, 0.488): 10 Rh at 2.56–2.71 Å, 2 Li at 2.65 Å
   Rh (0.500, 0.745, 0.806): 3 Li at 2.56–2.69 Å, 9 Rh at 2.61–2.67 Å
   Rh (0.500, 0.000, 0.498): 8 Rh at 2.61–2.65 Å, 4 Li at 2.63–2.71 Å
b) I4/mmm, 52.0 Å³ per formula unit, relative energy 25.2 kJ/mol; a = 3.707 Å, c = 7.562 Å
   Li (0.000, 0.000, 0.000): 12 Rh at 2.62–2.65 Å
   Rh (0.500, 0.000, 0.750): 8 Rh at 2.62–2.65 Å, 4 Li at 2.65 Å
   Rh (0.500, 0.500, 0.000): 4 Li at 2.62 Å, 8 Rh at 2.65 Å

* * *

# MnRh2Z (Fm-3m), Z = Si, Sn and Pb (±5 kJ/mol per atom)

compound	a (Å)	volume per formula unit (Å³)	Z–Rh distance (Å)	energy of formation (kJ/mol)
MnRh2Si	5.935	52.3	2.57	-253
MnRh2Sn	6.228	60.4	2.70	-225
MnRh2Pb	6.314	62.9	2.73	-104